# Lowest-energy products of mixtures of solids, 0 K (computed, from a machine-learned potential)

Na2O + Ru: no products of lower energy found
SiCl4 + Os: no products of lower energy found
TiTe2 + 5 Pd → 2 PdTe + TiPd3   -180 ± 30 kJ/mol
As2O3 + Ru: no products of lower energy found
2 WO3 + 3 Zr → 2 W + 3 ZrO2   -1598 ± 20 kJ/mol
NiS + PtS: no products of lower energy found
SmN + Hf3N4: no products of lower energy found
TlI3 + EuI2: no products of lower energy found

# Bond lengths by coordination number

bond,neighbours,"average length, median (Å)","average length, middle 80% (Å)",crystals,example
Na(I)–O,3,2.29,2.23–2.43,15,Na4BaO3
Na(I)–O,4,2.36,2.26–2.45,87,Na7Zn3GaSi4O16
Na(I)–O,5,2.43,2.34–2.49,94,Na7MgY3P6O24
Na(I)–O,6,2.47,2.37–2.54,355,Na5Al2Zr2SiP5O24
Na(I)–O,7,2.54,2.47–2.59,60,Na27Ca3Al5P24O84
Na(I)–O,8,2.55,2.51–2.63,59,Na2SrSi2O6

# Oxides of Na (±0.7 kcal/mol per atom of the compound)

| compound | O per Na | formation energy per Na (kcal/mol) | formation energy per O (kcal/mol) |
| --- | --- | --- | --- |
| Na2O | 0.50 | -49 | -99 |
| Na2O2 | 1.00 | -60 | -60 |
| NaO2 | 2.00 | -62 | -31 |
| NaO5 | 5.00 | -59 | -12 |

2 NaO2 + 3 O2 -> 2 NaO5: 6 ± 5 kcal/mol, or 1 per O

# Reaction energies between solids at 0 K

3 Na2O + Nd2S3 ⟶ 3 Na2S + Nd2O3
Formation energies (eV): Na2O -4.291; Nd2S3 -12.107; Na2S -3.852; Nd2O3 -18.724.
ΔE = 3×(-3.852) + 1×(-18.724) − 3×(-4.291) − 1×(-12.107) ≈ -5.30 ± 0.3 eV

3 Cs2O + Ga2Se3 ⟶ 3 Cs2Se + Ga2O3
Formation energies (eV): Cs2O -3.52; Ga2Se3 -3.71; Cs2Se -3.88; Ga2O3 -11.39.
ΔE = 3×(-3.88) + 1×(-11.39) − 3×(-3.52) − 1×(-3.71) = -8.76 ± 0.4 eV

3 ZnSe + Lu2S3 ⟶ 3 ZnS + Lu2Se3
Formation energies (eV): ZnSe -1.846; Lu2S3 -11.690; ZnS -2.093; Lu2Se3 -10.598.
ΔE = 3×(-2.093) + 1×(-10.598) − 3×(-1.846) − 1×(-11.690) ≈ 0.35 ± 0.3 eV

2 NaF + SrBr2 ⟶ 2 NaBr + SrF2
Formation energies (eV): NaF -5.973; SrBr2 -7.359; NaBr -3.680; SrF2 -12.767.
ΔE = 2×(-3.680) + 1×(-12.767) − 2×(-5.973) − 1×(-7.359) ≈ -0.82 ± 0.05 eV

# Lowest-energy products of mixtures of solids, 0 K

Na2O + Bi2O3 ⟶ 2 NaBiO2   -1.43 ± 0.13 eV
BaF2 + Ti: no products of lower energy found
EuBr2 + RuBr3: no products of lower energy found
P2S3 + 2 Nd ⟶ 2 P + Nd2S3   -11.05 ± 0.2 eV
4 Tb2Se3 + 3 H2Se ⟶ 3 H2 + Tb8Se15   -1.04 ± 1.5 eV
PbF2 + CuF2: no products of lower energy found
MoO3 + Tl2O3: no products of lower energy found
NiBr2 + CeBr3: no products of lower energy found

# Crystal structures (±0.05 eV/atom)

### Na2O2
Space group Cmcm (No. 63), 8 atoms in the conventional cell
Cell: a = 3.322 Å, b = 8.532 Å, c = 3.425 Å
Na ×4; neighbours 7 O at 2.40–2.49 Å
O ×4; neighbours 7 Na at 2.40–2.49 Å
Volume 48.5 Å³ per formula unit, formation energy -0.839 eV/atom

### LiMnBO3
Space group P2_1/c (No. 14), 24 atoms in the conventional cell
Cell: a = 3.183 Å, b = 9.408 Å, c = 9.553 Å, β = 109.19 °
Li ×4; neighbours 4 O at 1.90–2.08 Å
Mn ×4; neighbours 5 O at 2.10–2.13 Å
B ×4; neighbours 3 O at 1.36–1.39 Å
O ×4; neighbours 1 B at 1.36 Å, 2 Li at 1.90 Å, 1 Mn at 2.10 Å
O ×4; neighbours 1 B at 1.38 Å, 1 Li at 2.08 Å, 2 Mn at 2.13 Å
O ×4; neighbours 1 B at 1.39 Å, 1 Li at 1.97 Å, 2 Mn at 2.12 Å
Volume 67.5 Å³ per formula unit, formation energy -2.429 eV/atom

### Pt2H30C10PNI2Cl2
Space group P2_1/c (No. 14), 192 atoms in the conventional cell
Cell: a = 9.960 Å, b = 8.581 Å, c = 24.061 Å, β = 90.09 °
P ×4; neighbours 1 N at 1.64 Å, 3 C at 1.78 Å
H ×4; neighbours 1 N at 1.02 Å
H ×4; neighbours 1 C at 1.09 Å
H ×4; neighbours 1 C at 1.09 Å
H ×4; neighbours 1 C at 1.09 Å
H ×4; neighbours 1 C at 1.09 Å
H ×4; neighbours 1 C at 1.09 Å
H ×4; neighbours 1 C at 1.09 Å
H ×4; neighbours 1 C at 1.09 Å
H ×4; neighbours 1 C at 1.09 Å
H ×4; neighbours 1 C at 1.09 Å
H ×4; neighbours 1 C at 1.09 Å
H ×4; neighbours 1 C at 1.09 Å
H ×4; neighbours 1 C at 1.09 Å
H ×4; neighbours 1 C at 1.09 Å
H ×4; neighbours 1 C at 1.09 Å
H ×4; neighbours 1 C at 1.09 Å
H ×4; neighbours 1 C at 1.09 Å
H ×4; neighbours 1 C at 1.09 Å
H ×4; neighbours 1 C at 1.09 Å
H ×4; neighbours 1 C at 1.09 Å
H ×4; neighbours 1 C at 1.09 Å
H ×4; neighbours 1 C at 1.09 Å
H ×4; neighbours 1 C at 1.09 Å
H ×4; neighbours 1 C at 1.09 Å
H ×4; neighbours 1 C at 1.09 Å
H ×4; neighbours 1 C at 1.09 Å
H ×4; neighbours 1 C at 1.09 Å
H ×4; neighbours 1 C at 1.09 Å
H ×4; neighbours 1 C at 1.08 Å
H ×4; neighbours 1 C at 1.09 Å
Pt ×4; neighbours 3 C at 2.04 Å, 1 N at 2.26 Å, 2 I at 2.81 Å
Pt ×4; neighbours 3 C at 2.04 Å, 1 N at 2.26 Å, 2 I at 2.80–2.83 Å
C ×4; neighbours 3 H at 1.09 Å, 1 Pt at 2.04 Å
C ×4; neighbours 3 H at 1.09 Å, 1 Pt at 2.04 Å
C ×4; neighbours 3 H at 1.09 Å, 1 Pt at 2.04 Å
C ×4; neighbours 3 H at 1.09 Å, 1 Pt at 2.05 Å
C ×4; neighbours 3 H at 1.09 Å, 1 Pt at 2.04 Å
C ×4; neighbours 3 H at 1.09 Å, 1 Pt at 2.04 Å
C ×4; neighbours 3 H at 1.09 Å, 1 P at 1.79 Å
C ×4; neighbours 3 H at 1.09 Å, 1 P at 1.78 Å
C ×4; neighbours 3 H at 1.09 Å, 1 P at 1.79 Å
C ×4; neighbours 2 H at 1.08 Å, 2 Cl at 1.77 Å
I ×4; neighbours 2 Pt at 2.82 Å
I ×4; neighbours 2 Pt at 2.80 Å
N ×4; neighbours 1 H at 1.02 Å, 1 P at 1.64 Å, 2 Pt at 2.26 Å
Cl ×4; neighbours 1 C at 1.77 Å
Cl ×4; neighbours 1 C at 1.77 Å
Volume 514.1 Å³ per formula unit, formation energy -0.162 eV/atom

### Fe10O11F9
Space group P1 (No. 1), 30 atoms in the conventional cell
Cell: a = 4.587 Å, b = 4.591 Å, c = 15.128 Å, α = 89.47 °, β = 89.47 °, γ = 87.81 °
Fe ×1; neighbours 4 O at 1.84–1.89 Å, 2 F at 2.08–2.14 Å
Fe ×1; neighbours 2 O at 1.84–1.89 Å, 4 F at 1.98–2.05 Å
Fe ×1; neighbours 3 O at 1.87–1.92 Å, 3 F at 2.03–2.15 Å
Fe ×1; neighbours 3 O at 1.86–1.89 Å, 3 F at 2.02–2.13 Å
Fe ×1; neighbours 3 O at 1.86–1.94 Å, 3 F at 2.02–2.10 Å
Fe ×1; neighbours 4 O at 1.93–1.99 Å, 2 F at 2.10–2.12 Å
Fe ×1; neighbours 4 O at 1.90–1.97 Å, 2 F at 2.11–2.16 Å
Fe ×1; neighbours 3 O at 1.87–1.93 Å, 3 F at 2.03–2.12 Å
Fe ×1; neighbours 3 O at 1.87–1.90 Å, 3 F at 2.06–2.10 Å
Fe ×1; neighbours 4 O at 1.91–1.99 Å, 2 F at 2.10 Å
O ×1; neighbours 3 Fe at 1.87–1.90 Å
O ×1; neighbours 3 Fe at 1.88–1.90 Å
O ×1; neighbours 3 Fe at 1.84–1.94 Å
O ×1; neighbours 3 Fe at 1.89–1.93 Å
O ×1; neighbours 3 Fe at 1.84–1.93 Å
O ×1; neighbours 3 Fe at 1.87–1.93 Å
O ×1; neighbours 3 Fe at 1.86–1.94 Å
O ×1; neighbours 3 Fe at 1.86–1.91 Å
O ×1; neighbours 3 Fe at 1.84–1.99 Å
O ×1; neighbours 3 Fe at 1.88–1.97 Å
O ×1; neighbours 3 Fe at 1.88–1.93 Å
F ×1; neighbours 3 Fe at 1.98–2.14 Å
F ×1; neighbours 3 Fe at 2.04–2.07 Å
F ×1; neighbours 3 Fe at 2.03–2.12 Å
F ×1; neighbours 3 Fe at 2.02–2.16 Å
F ×1; neighbours 3 Fe at 2.02–2.11 Å
F ×1; neighbours 3 Fe at 2.03–2.13 Å
F ×1; neighbours 3 Fe at 1.99–2.15 Å
F ×1; neighbours 3 Fe at 2.06–2.10 Å
F ×1; neighbours 3 Fe at 2.10 Å
Volume 318.4 Å³ per formula unit, formation energy -1.998 eV/atom

### Li2FeBAsO7
Space group P2_1/m (No. 11), 24 atoms in the conventional cell
Cell: a = 5.066 Å, b = 6.600 Å, c = 8.434 Å, β = 94.00 °
Li ×4; neighbours 5 O at 1.93–2.31 Å
Fe ×2; neighbours 6 O at 1.90–1.99 Å
B ×2; neighbours 3 O at 1.30–1.41 Å
As ×2; neighbours 4 O at 1.66–1.70 Å
O ×2; neighbours 1 B at 1.30 Å, 2 Li at 1.93 Å
O ×2; neighbours 1 B at 1.41 Å, 1 Fe at 1.91 Å, 2 Li at 2.22 Å
O ×2; neighbours 1 B at 1.41 Å, 1 Fe at 1.90 Å, 2 Li at 2.31 Å
O ×4; neighbours 1 As at 1.66 Å, 1 Fe at 1.99 Å, 1 Li at 2.08 Å
O ×2; neighbours 1 As at 1.68 Å, 1 Fe at 1.94 Å, 2 Li at 2.26 Å
O ×2; neighbours 1 As at 1.70 Å, 1 Fe at 1.90 Å
Volume 140.7 Å³ per formula unit, formation energy -1.872 eV/atom

### SiO2
Space group P2_1/c (No. 14), 48 atoms in the conventional cell
Cell: a = 8.772 Å, b = 7.851 Å, c = 8.775 Å, β = 90.42 °
Si ×4; neighbours 4 O at 1.60 Å
Si ×4; neighbours 4 O at 1.60 Å
Si ×4; neighbours 4 O at 1.60–1.62 Å
Si ×4; neighbours 4 O at 1.60 Å
O ×4; neighbours 2 Si at 1.61 Å
O ×4; neighbours 2 Si at 1.60 Å
O ×4; neighbours 2 Si at 1.61 Å
O ×4; neighbours 2 Si at 1.61 Å
O ×4; neighbours 2 Si at 1.61 Å
O ×4; neighbours 2 Si at 1.60 Å
O ×4; neighbours 2 Si at 1.60 Å
O ×2; neighbours 2 Si at 1.61 Å
O ×2; neighbours 2 Si at 1.60 Å
Volume 37.8 Å³ per formula unit, formation energy -3.173 eV/atom